Crystal structures (calculated, from a machine-learned potential, ±0.03 eV/atom)

Cs2Li3I5
Space group C2 (No. 5), 20 atoms in the conventional cell
Cell: a = 16.496 Å, b = 4.630 Å, c = 10.782 Å, β = 115.51 °
Cs ×4 at 0.8162 0.5024 0.2732; neighbours 8 I at 3.76–4.29 Å
Li ×4 at 0.4490 0.5019 0.7074; neighbours 4 I at 2.69–2.73 Å
Li ×2 at 0.5000 0.9987 0.0000; neighbours 6 I at 3.08–3.11 Å
I ×4 at 0.6418 0.0023 0.3051; neighbours 3 Li at 2.73–3.11 Å, 3 Cs at 3.82–4.29 Å
I ×4 at 0.3974 0.5020 0.0593; neighbours 3 Li at 2.69–3.10 Å, 3 Cs at 3.79–3.89 Å
I ×2 at 0.5000 0.5027 0.5000; neighbours 2 Li at 2.71 Å, 4 Cs at 3.76 Å
Volume 371.6 Å³ per formula unit, formation energy -1.567 eV/atom

Cs2LiSbI6
Space group Fm-3m (No. 225), 40 atoms in the conventional cell
Cell: a = 11.758 Å
Cs ×8 at 0.7500 0.2500 0.2500; neighbours 12 I at 4.16 Å
Li ×4 at 0.5000 0.0000 0.0000; neighbours 6 I at 2.91 Å
Sb ×4 at 0.0000 0.0000 0.0000; neighbours 6 I at 2.97 Å
I ×24 at 0.7527 0.0000 0.5000; neighbours 1 Li at 2.91 Å, 1 Sb at 2.97 Å, 4 Cs at 4.16 Å
Volume 406.4 Å³ per formula unit, formation energy -1.138 eV/atom

Cs2LiTaI6
Space group Fm-3m (No. 225), 40 atoms in the conventional cell
Cell: a = 11.507 Å
Cs ×8 at 0.2500 0.7500 0.7500; neighbours 12 I at 4.07 Å
Li ×4 at 0.5000 0.5000 0.0000; neighbours 6 I at 2.93 Å
Ta ×4 at 0.0000 0.0000 0.5000; neighbours 6 I at 2.82 Å
I ×24 at 0.2453 0.0000 0.5000; neighbours 1 Ta at 2.82 Å, 1 Li at 2.93 Å, 4 Cs at 4.07 Å
Volume 380.9 Å³ per formula unit, formation energy -1.134 eV/atom

Cs2LiYI6
Space group Fm-3m (No. 225), 40 atoms in the conventional cell
Cell: a = 11.793 Å
Cs ×8 at 0.7500 0.7500 0.7500; neighbours 12 I at 4.17 Å
Li ×4 at 0.5000 0.0000 0.0000; neighbours 6 I at 2.92 Å
Y ×4 at 0.0000 0.5000 0.5000; neighbours 6 I at 2.98 Å
I ×24 at 0.2527 0.0000 0.0000; neighbours 1 Li at 2.92 Å, 1 Y at 2.98 Å, 4 Cs at 4.17 Å
Volume 410.0 Å³ per formula unit, formation energy -1.684 eV/atom